## Crystal structures (calculated, machine-learned potential, ±0.05 eV/atom)

TeI4
Space group P-1 (No. 2), 30 atoms in the conventional cell
Cell: a = 4.392 Å, b = 6.588 Å, c = 43.312 Å, α = 90.66 °, β = 91.27 °, γ = 90.98 °
Te ×2 at 0.1051 0.3624 0.7404; neighbours 3 I at 2.77–2.91 Å
Te ×2 at 0.4714 0.3683 0.6388; neighbours 2 I at 2.75 Å
Te ×2 at 0.5472 0.0697 0.5489; neighbours 3 I at 2.75–3.31 Å
I ×2 at 0.2139 0.0664 0.7847; neighbours 1 Te at 2.79 Å, 1 I at 3.07 Å
I ×2 at 0.7443 0.1110 0.7025; neighbours 1 Te at 2.77 Å
I ×2 at 0.6987 0.5650 0.7825; neighbours 1 Te at 2.91 Å, 1 I at 2.97 Å
I ×2 at 0.2388 0.6931 0.6708; neighbours 1 Te at 2.76 Å
I ×2 at 0.7838 0.9607 0.6055; neighbours 1 Te at 2.75 Å
I ×2 at 0.7691 0.7404 0.5161; neighbours 1 Te at 2.78 Å
I ×2 at 0.2428 0.4723 0.5817; neighbours 2 Te at 2.75–3.31 Å
I ×2 at 0.6221 0.2433 0.1653; neighbours 2 I at 2.97–3.07 Å
I ×2 at 0.3071 0.9220 0.0878; neighbours 1 I at 2.70 Å
I ×2 at 0.0869 0.7133 0.1359; neighbours 1 I at 2.70 Å
I ×2 at 0.9348 0.5134 0.0482; neighbours 1 I at 2.70 Å
I ×2 at 0.6762 0.1631 0.0265; neighbours 1 I at 2.70 Å
Volume 208.8 Å³ per formula unit, formation energy 0.011 eV/atom

Na2IrN2
Space group Immm (No. 71), 10 atoms in the conventional cell
Cell: a = 3.034 Å, b = 3.995 Å, c = 12.401 Å
Na ×4 at 0.5000 0.5000 0.6584; neighbours 5 N at 2.45–2.51 Å
Ir ×2 at 0.0000 0.0000 0.5000; neighbours 2 N at 1.78 Å
N ×4 at 0.0000 0.0000 0.6437; neighbours 1 Ir at 1.78 Å, 5 Na at 2.45–2.51 Å
Volume 75.1 Å³ per formula unit, formation energy 0.325 eV/atom

Li3Co2O5
Space group C2 (No. 5), 40 atoms in the conventional cell
Cell: a = 23.130 Å, b = 2.799 Å, c = 4.915 Å, β = 95.19 °
Li ×2 at 0.5000 0.5011 0.5000; neighbours 6 O at 2.11–2.15 Å
Li ×4 at 0.9006 0.5089 0.2975; neighbours 6 O at 1.96–2.15 Å
Li ×4 at 0.7996 0.9995 0.1038; neighbours 6 O at 2.06–2.11 Å
Li ×2 at 0.0000 0.4931 0.0000; neighbours 6 O at 2.01–2.05 Å
Co ×4 at 0.5981 0.4962 0.1932; neighbours 6 O at 1.77–1.96 Å
Co ×4 at 0.7997 0.4984 0.6012; neighbours 6 O at 1.90–1.92 Å
O ×4 at 0.9445 0.0052 0.1247; neighbours 1 Co at 1.77 Å, 5 Li at 1.96–2.15 Å
O ×4 at 0.8519 0.4946 0.9221; neighbours 3 Co at 1.90–1.94 Å, 3 Li at 2.07–2.11 Å
O ×4 at 0.7519 0.9983 0.7246; neighbours 3 Co at 1.91 Å, 3 Li at 2.06 Å
O ×4 at 0.6532 0.4981 0.5198; neighbours 3 Co at 1.90–1.96 Å, 3 Li at 2.06–2.15 Å
O ×4 at 0.5561 0.0052 0.3364; neighbours 2 Co at 1.86–1.90 Å, 4 Li at 1.98–2.12 Å
Volume 79.2 Å³ per formula unit, formation energy -1.712 eV/atom

BiTa7O19
Space group P-6c2 (No. 188), 54 atoms in the conventional cell
Cell: a = 6.194 Å, c = 20.006 Å
Ta ×2 at 0.6667 0.3333 0.5000; neighbours 6 O at 1.99 Å
Ta ×12 at 0.3336 0.0287 0.3437; neighbours 7 O at 1.90–2.41 Å
Bi ×2 at 0.0000 0.0000 0.5000; neighbours 8 O at 2.42–2.66 Å
O ×12 at 0.3334 0.4177 0.3463; neighbours 3 Ta at 1.99–2.41 Å
O ×4 at 0.6667 0.3333 0.3323; neighbours 3 Ta at 1.99 Å
O ×4 at 0.0000 0.0000 0.3670; neighbours 3 Ta at 2.04 Å, 1 Bi at 2.66 Å
O ×6 at 0.2890 0.0422 0.2500; neighbours 2 Ta at 1.90 Å
O ×12 at 0.3827 0.0970 0.4431; neighbours 2 Ta at 1.99–2.03 Å, 1 Bi at 2.42 Å
Volume 332.3 Å³ per formula unit, formation energy -2.917 eV/atom
Same arrangement of atoms: PrTa7O19

K3ReC4N4O2
Space group P1 (No. 1), 14 atoms in the conventional cell
Cell: a = 6.362 Å, b = 6.407 Å, c = 7.273 Å, α = 81.12 °, β = 74.76 °, γ = 67.85 °
K ×1 at 0.4386 0.2888 0.8018; neighbours 2 O at 2.71–2.81 Å, 4 N at 2.87–3.15 Å
K ×1 at 0.5529 0.6695 0.2047; neighbours 2 O at 2.74–2.76 Å, 4 N at 2.79–3.03 Å
K ×1 at 0.1631 0.2033 0.3991; neighbours 1 O at 2.61 Å, 4 N at 2.85–3.42 Å
Re ×1 at 0.9900 0.9792 0.0107; neighbours 2 O at 1.76–1.79 Å, 2 C at 2.13 Å, 2 N at 2.29 Å
C ×1 at 0.2146 0.8501 0.7472; neighbours 1 N at 1.17 Å, 1 Re at 2.13 Å
C ×1 at 0.9554 0.3206 0.7810; neighbours 1 N at 1.19 Å
C ×1 at 0.0182 0.6532 0.2319; neighbours 1 N at 1.19 Å
C ×1 at 0.7554 0.1165 0.2703; neighbours 1 N at 1.17 Å, 1 Re at 2.15 Å
N ×1 at 0.1696 0.6054 0.0916; neighbours 1 C at 1.19 Å, 1 Re at 2.29 Å, 3 K at 2.88–3.15 Å
N ×1 at 0.3287 0.7777 0.6011; neighbours 1 C at 1.17 Å, 3 K at 2.85–3.15 Å
N ×1 at 0.8178 0.3567 0.9290; neighbours 1 C at 1.19 Å, 1 Re at 2.30 Å, 2 K at 2.79–2.99 Å
N ×1 at 0.6235 0.2056 0.4046; neighbours 1 C at 1.17 Å, 4 K at 2.87–3.42 Å
O ×1 at 0.7600 0.9359 0.9494; neighbours 1 Re at 1.76 Å, 2 K at 2.71–2.74 Å
O ×1 at 0.2122 0.0375 0.0776; neighbours 1 Re at 1.79 Å, 3 K at 2.61–2.81 Å
Volume 264.4 Å³ per formula unit, formation energy -0.437 eV/atom

HoMnIn
Space group P-6m2 (No. 187), 3 atoms in the conventional cell
Cell: a = 4.775 Å, c = 3.448 Å
Ho ×1 at 0.3333 0.6667 0.5000; neighbours 6 Mn at 3.25 Å, 6 In at 3.25 Å, 8 Ho at 3.45–4.78 Å
Mn ×1 at 0.0000 0.0000 0.0000; neighbours 3 In at 2.76 Å, 6 Ho at 3.25 Å, 2 Mn at 3.45 Å
In ×1 at 0.6667 0.3333 0.0000; neighbours 3 Mn at 2.76 Å, 6 Ho at 3.25 Å, 2 In at 3.45 Å
Volume 68.1 Å³ per formula unit, formation energy -0.329 eV/atom

* * *

La2SiS5
Space group P2_1/c (No. 14), 32 atoms in the conventional cell
Cell: a = 7.579 Å, b = 12.584 Å, c = 7.853 Å, β = 101.41 °
La ×4; neighbours 8 S at 2.83–3.10 Å
La ×4; neighbours 9 S at 2.88–3.35 Å
Si ×4; neighbours 4 S at 2.10–2.15 Å
S ×4; neighbours 1 Si at 2.10 Å, 3 La at 3.10–3.35 Å
S ×4; neighbours 4 La at 2.83–2.96 Å
S ×4; neighbours 1 Si at 2.15 Å, 4 La at 3.00–3.26 Å
S ×4; neighbours 1 Si at 2.12 Å, 3 La at 2.95–3.13 Å
S ×4; neighbours 1 Si at 2.10 Å, 3 La at 2.91–2.96 Å
Volume 183.5 Å³ per formula unit, formation energy -1.917 eV/atom

NdScSi
Space group I4/mmm (No. 139), 12 atoms in the conventional cell
Cell: a = 4.582 Å, c = 14.089 Å
Nd ×4; neighbours 4 Si at 3.05 Å, 5 Sc at 3.27–3.46 Å, 9 Nd at 4.02–4.58 Å
Sc ×4; neighbours 4 Si at 2.78 Å, 1 Sc at 3.16 Å, 5 Nd at 3.27–3.46 Å
Si ×4; neighbours 4 Sc at 2.78 Å, 4 Nd at 3.05 Å
Volume 74.0 Å³ per formula unit, formation energy -0.269 eV/atom

CuN4I4
Space group P1 (No. 1), 9 atoms in the conventional cell
Cell: a = 5.323 Å, b = 5.348 Å, c = 7.367 Å, α = 86.80 °, β = 78.65 °, γ = 69.76 °
Cu ×1; neighbours 4 N at 1.87–1.93 Å
I ×1; neighbours 4 N at 1.96–2.17 Å, 2 I at 3.17–3.19 Å
I ×1; neighbours 4 N at 1.96–2.17 Å, 2 I at 3.17–3.19 Å
I ×1; neighbours 2 I at 3.05–3.07 Å
I ×1; neighbours 2 I at 3.05–3.07 Å
N ×1; neighbours 1 Cu at 1.87 Å, 2 I at 1.96–2.12 Å
N ×1; neighbours 1 Cu at 1.93 Å, 2 I at 2.01–2.17 Å
N ×1; neighbours 1 Cu at 1.87 Å, 2 I at 1.96–2.11 Å
N ×1; neighbours 1 Cu at 1.93 Å, 2 I at 2.02–2.17 Å
Volume 192.9 Å³ per formula unit, formation energy 1.363 eV/atom

W3O8
Space group P-1 (No. 2), 11 atoms in the conventional cell
Cell: a = 4.862 Å, b = 5.315 Å, c = 6.323 Å, α = 111.47 °, β = 90.36 °, γ = 103.35 °
W ×1; neighbours 6 O at 1.98–2.07 Å
W ×2; neighbours 6 O at 1.69–2.58 Å
O ×2; neighbours 1 W at 1.69 Å
O ×2; neighbours 2 W at 1.83–1.98 Å
O ×2; neighbours 3 W at 1.95–2.09 Å
O ×2; neighbours 3 W at 1.90–2.58 Å
Volume 147.2 Å³ per formula unit, formation energy -1.961 eV/atom

Ce2Co3Ge5
Space group Ibam (No. 72), 40 atoms in the conventional cell
Cell: a = 9.805 Å, b = 11.731 Å, c = 5.840 Å
Ce ×8; neighbours 10 Ge at 2.92–3.23 Å, 7 Co at 3.09–3.42 Å, 4 Ce at 4.00–4.30 Å
Co ×4; neighbours 6 Ge at 2.42–2.71 Å, 2 Co at 2.92 Å, 4 Ce at 3.37 Å
Co ×8; neighbours 5 Ge at 2.33–2.42 Å, 5 Ce at 3.09–3.42 Å
Ge ×4; neighbours 4 Co at 2.42 Å, 4 Ce at 3.15 Å
Ge ×8; neighbours 3 Co at 2.38–2.71 Å, 2 Ge at 2.64 Å, 4 Ce at 3.15–3.19 Å
Ge ×8; neighbours 3 Co at 2.33–2.42 Å, 2 Ge at 2.64 Å, 4 Ce at 2.92–3.23 Å
Volume 167.9 Å³ per formula unit, formation energy -0.692 eV/atom

LiFe3O2F6
Space group P-1 (No. 2), 24 atoms in the conventional cell
Cell: a = 5.044 Å, b = 6.978 Å, c = 7.363 Å, α = 79.04 °, β = 89.28 °, γ = 89.49 °
Li ×2; neighbours 5 F at 1.93–2.32 Å, 1 O at 2.01 Å
Fe ×2; neighbours 1 O at 1.84 Å, 5 F at 1.93–2.10 Å
Fe ×2; neighbours 2 O at 1.80–2.04 Å, 4 F at 1.95–2.05 Å
Fe ×2; neighbours 2 O at 1.83–1.93 Å, 4 F at 1.97–2.04 Å
O ×2; neighbours 3 Fe at 1.84–2.04 Å
O ×2; neighbours 2 Fe at 1.80–1.83 Å, 1 Li at 2.01 Å
F ×2; neighbours 1 Li at 1.93 Å, 2 Fe at 1.99–2.01 Å
F ×2; neighbours 1 Li at 2.00 Å, 2 Fe at 2.00–2.03 Å
F ×2; neighbours 3 Fe at 2.04–2.10 Å
F ×2; neighbours 2 Fe at 1.93–2.04 Å, 1 Li at 2.03 Å
F ×2; neighbours 2 Fe at 1.93–2.03 Å, 1 Li at 2.13 Å
F ×2; neighbours 2 Fe at 1.95–1.97 Å, 1 Li at 2.32 Å
Volume 127.2 Å³ per formula unit, formation energy -2.397 eV/atom

CaLuRh2
Space group Fm-3m (No. 225), 16 atoms in the conventional cell
Cell: a = 6.685 Å
Ca ×4; neighbours 8 Rh at 2.89 Å, 6 Lu at 3.34 Å
Lu ×4; neighbours 8 Rh at 2.89 Å, 6 Ca at 3.34 Å
Rh ×8; neighbours 4 Ca at 2.89 Å, 4 Lu at 2.89 Å, 6 Rh at 3.34 Å
Volume 74.7 Å³ per formula unit, formation energy -0.580 eV/atom

LiCuP2O7
Space group P2_1/c (No. 14), 44 atoms in the conventional cell
Cell: a = 4.908 Å, b = 14.035 Å, c = 9.054 Å, β = 120.90 °
Li ×4; neighbours 4 O at 1.85–2.19 Å
Cu ×4; neighbours 5 O at 1.83–2.46 Å
P ×4; neighbours 4 O at 1.47–1.60 Å
P ×4; neighbours 4 O at 1.46–1.62 Å
O ×4; neighbours 2 P at 1.60–1.62 Å
O ×4; neighbours 1 P at 1.46 Å, 1 Li at 1.85 Å
O ×4; neighbours 1 P at 1.55 Å, 1 Cu at 1.83 Å, 1 Li at 1.99 Å
O ×4; neighbours 1 P at 1.47 Å, 1 Li at 1.93 Å, 1 Cu at 2.46 Å
O ×4; neighbours 1 P at 1.54 Å, 1 Cu at 1.84 Å
O ×4; neighbours 1 P at 1.56 Å, 1 Cu at 1.83 Å, 1 Li at 2.19 Å
O ×4; neighbours 1 P at 1.54 Å, 1 Cu at 1.83 Å
Volume 133.8 Å³ per formula unit, formation energy -2.005 eV/atom